Crystal structure (computed, from a machine-learned potential, ±5 kJ/mol per atom)

Pm2CuGa
Space group Fm-3m (No. 225), 16 atoms in the conventional cell
Cell: a = 7.160 Å
Pm ×8 at 0.7500 0.7500 0.2500
Ga ×4 at 0.0000 0.5000 0.5000
Cu ×4 at 0.0000 0.0000 0.5000
Volume 91.8 Å³ per formula unit, formation energy -164 kJ/mol
Same arrangement of atoms: Y2HgAl, BeFe2Si, Pm2AgZn, Cs2RbK